Li5VO3F2 polymorphs (computed, ±7 kJ/mol)

1) C2/m, 101.0 Å³ per formula unit, relative energy 0.0 kJ/mol
   Li: 2 to 4 O at 1.85–2.11 Å, 1 to 3 F at 1.94–2.24 Å
   V: 4 O at 1.96 Å, 2 F at 2.08 Å
   O: 1 to 2 V at 1.96 Å, 4 to 5 Li at 1.85–2.11 Å
   F: 5 Li at 1.94–2.24 Å, 1 V at 2.08 Å
2) Cm, 102.2 Å³ per formula unit, relative energy 8.2 kJ/mol
   Li: 2 to 4 O at 1.84–2.45 Å, 1 to 3 F at 1.88–2.08 Å
   V: 4 O at 1.90–1.98 Å, 2 F at 2.15–2.23 Å
   O: 3 to 5 Li at 1.84–2.45 Å, 1 to 2 V at 1.90–1.98 Å
   F: 4 to 5 Li at 1.88–2.08 Å, 1 V at 2.15–2.23 Å

Li2VOF5 polymorphs (±1.4 kcal/mol)

a) Pc, 97.7 Å³ per formula unit, relative energy 7.1 kcal/mol; a = 4.990 Å, b = 5.322 Å, c = 8.646 Å, β = 121.7 °
   Li: 5 F at 1.82–2.36 Å, 0 to 1 O at 2.20 Å
   V: 1 O at 1.58 Å, 5 F at 1.83–2.02 Å
   O: 1 V at 1.58 Å, 1 Li at 2.20 Å
   F: 1 V at 1.83–2.02 Å, 2 Li at 1.82–2.36 Å
b) Imm2, 117.5 Å³ per formula unit, relative energy 15.2 kcal/mol; a = 5.946 Å, b = 6.285 Å, c = 6.286 Å
   Li: 3 F at 1.80–1.91 Å, 1 O at 2.33 Å
   V: 1 O at 1.59 Å, 5 F at 1.76–2.08 Å
   O: 1 V at 1.59 Å, 2 Li at 2.33 Å
   F: 1 V at 1.76–2.08 Å, 0 to 2 Li at 1.80–1.91 Å
c) P3_1, 89.9 Å³ per formula unit, relative energy 0.0 kcal/mol; a = 4.854 Å, c = 13.220 Å
   Li: 5 F at 1.82–2.26 Å, 1 O at 2.36–2.48 Å
   V: 1 O at 1.58 Å, 5 F at 1.83–2.05 Å
   O: 1 V at 1.58 Å, 2 Li at 2.36–2.48 Å
   F: 1 V at 1.83–2.05 Å, 2 Li at 1.82–2.26 Å

Crystal structures (±0.03 eV/atom)

LiVF6
Space group P-1 (No. 2), 32 atoms in the conventional cell
Cell: a = 5.149 Å, b = 8.680 Å, c = 9.604 Å, α = 90.19 °, β = 90.78 °, γ = 90.20 °
Li ×2 at 0.7525 0.8680 0.6753
Li ×2 at 0.2494 0.3665 0.8245
V ×2 at 0.2525 0.7392 0.4290
V ×2 at 0.7471 0.2376 0.0707
F ×2 at 0.5402 0.7081 0.0215
F ×2 at 0.9650 0.6894 0.3350
F ×2 at 0.2458 0.5696 0.5210
F ×2 at 0.9374 0.1671 0.4432
F ×2 at 0.5561 0.1585 0.2050
F ×2 at 0.2606 0.9182 0.3338
F ×2 at 0.7544 0.0642 0.9839
F ×2 at 0.5410 0.7992 0.5183
F ×2 at 0.9668 0.8069 0.8326
F ×2 at 0.7376 0.4205 0.1605
F ×2 at 0.4420 0.6551 0.2966
F ×2 at 0.9385 0.3267 0.9412
Volume 107.3 Å³ per formula unit, formation energy −2.774 eV/atom

CeAlO3
Space group Pm-3m (No. 221), 5 atoms in the conventional cell
Cell: a = 3.745 Å
Ce ×1 at 0.0000 0.0000 0.0000
Al ×1 at 0.5000 0.5000 0.5000
O ×3 at 0.5000 0.0000 0.5000
Volume 52.5 Å³ per formula unit, formation energy −3.726 eV/atom

KYP2Se6
Space group P2_12_12_1 (No. 19), 40 atoms in the conventional cell
Cell: a = 6.706 Å, b = 7.392 Å, c = 21.452 Å
K ×4 at 0.6216 0.0179 0.9961
Y ×4 at 0.2174 0.3216 0.2486
P ×4 at 0.3249 0.9481 0.6098
P ×4 at 0.8084 0.6718 0.8351
Se ×4 at 0.1314 0.0492 0.7570
Se ×4 at 0.3830 0.0430 0.5173
Se ×4 at 0.4101 0.2383 0.3728
Se ×4 at 0.0665 0.6263 0.1677
Se ×4 at 0.3904 0.2670 0.1186
Se ×4 at 0.5787 0.8657 0.6696
Volume 265.8 Å³ per formula unit, formation energy −0.944 eV/atom

YLuO3
Space group Pnma (No. 62), 20 atoms in the conventional cell
Cell: a = 5.843 Å, b = 8.224 Å, c = 5.561 Å
Y ×4 at 0.9416 0.2500 0.0217
Lu ×4 at 0.5000 0.5000 0.0000
O ×4 at 0.4237 0.7500 0.1470
O ×8 at 0.1912 0.0785 0.1874
Volume 66.8 Å³ per formula unit, formation energy −3.903 eV/atom

Lowest-energy products of mixtures of solids, 0 K

VF5 + ReF7: no products of lower energy found
TbN + NH3: no products of lower energy found
Dy2Te3 + PtTe2: no products of lower energy found
CsBr + Os: no products of lower energy found
CdI2 + 2 Cs = Cd + 2 CsI   -5.09 ± 0.1 eV
Ga2O3 + Pb: no products of lower energy found

Crystal structures (±0.7 kcal/mol per atom)

VF5
Space group P2_1/c (No. 14), 48 atoms in the conventional cell
Cell: a = 8.698 Å, b = 7.754 Å, c = 12.640 Å, β = 128.54 °
V ×4 at 0.8558 0.2296 0.3467; neighbours 6 F at 1.69–1.98 Å
V ×4 at 0.4068 0.1856 0.8082; neighbours 6 F at 1.69–1.99 Å
F ×4 at 0.7501 0.2130 0.1777; neighbours 1 V at 1.73 Å
F ×4 at 0.7760 0.8266 0.1790; neighbours 1 V at 1.70 Å
F ×4 at 0.9532 0.4281 0.3688; neighbours 1 V at 1.69 Å
F ×4 at 0.1095 0.7740 0.5034; neighbours 1 V at 1.72 Å
F ×4 at 0.2835 0.9892 0.6847; neighbours 2 V at 1.95–1.98 Å
F ×4 at 0.2815 0.3022 0.6602; neighbours 1 V at 1.72 Å
F ×4 at 0.0576 0.1113 0.4026; neighbours 1 V at 1.70 Å
F ×4 at 0.5209 0.3585 0.9111; neighbours 1 V at 1.69 Å
F ×4 at 0.5604 0.0328 0.9272; neighbours 1 V at 1.72 Å
F ×4 at 0.3980 0.6728 0.7246; neighbours 2 V at 1.94–1.99 Å
Volume 83.3 Å³ per formula unit, formation energy −359 kcal/mol

VF5
Space group P4/n (No. 85), 12 atoms in the conventional cell, origin choice 2
Cell: a = 6.023 Å, c = 4.440 Å
V ×2 at 0.2500 0.2500 0.6480; neighbours 5 F at 1.69–1.73 Å
F ×2 at 0.2500 0.2500 0.2670; neighbours 1 V at 1.69 Å
F ×8 at 0.3281 0.9834 0.7453; neighbours 1 V at 1.73 Å
Volume 80.5 Å³ per formula unit, formation energy −355 kcal/mol

VF4
Space group R-3 (No. 148), 90 atoms in the conventional cell
Cell: a = 10.937 Å, c = 11.549 Å
V ×18 at 0.6178 0.1193 0.5726; neighbours 6 F at 1.69–1.98 Å
F ×18 at 0.9522 0.2969 0.7695; neighbours 1 V at 1.71 Å
F ×18 at 0.0574 0.5012 0.5888; neighbours 2 V at 1.93–1.98 Å
F ×18 at 0.7822 0.2936 0.5372; neighbours 2 V at 1.90–1.98 Å
F ×18 at 0.6185 0.1656 0.7127; neighbours 1 V at 1.69 Å
Volume 66.5 Å³ per formula unit, formation energy −326 kcal/mol

LiV4O5F7 polymorphs (±3 kcal/mol)

A) P1, 193.6 Å³ per formula unit, energy above the lowest 7.0 kcal/mol
   Li: 2 F at 1.84–2.31 Å, 2 to 3 O at 1.96–2.48 Å
   V: 2 to 3 O at 1.61–2.11 Å, 3 to 4 F at 1.91–2.11 Å
   O: 2 V at 1.61–2.11 Å, 0 to 1 Li at 1.96–2.48 Å
   F: 2 V at 1.91–2.11 Å, 0 to 1 Li at 1.84–2.31 Å

B) P1, 194.8 Å³ per formula unit, energy above the lowest 6.5 kcal/mol
   Li: 2 to 3 F at 1.87–2.09 Å, 3 O at 1.96–2.47 Å
   V: 2 to 3 O at 1.61–2.22 Å, 3 to 4 F at 1.90–2.13 Å
   O: 2 V at 1.61–2.22 Å, 0 to 1 Li at 1.96–2.47 Å
   F: 2 V at 1.90–2.13 Å, 0 to 1 Li at 1.87–2.09 Å

C) P1, 196.3 Å³ per formula unit, energy above the lowest 11.0 kcal/mol
   Li: 3 F at 1.90–2.07 Å, 3 O at 2.05–2.27 Å
   V: 2 to 3 O at 1.60–2.34 Å, 3 to 4 F at 1.90–2.02 Å
   O: 2 V at 1.60–2.34 Å, 0 to 1 Li at 2.05–2.27 Å
   F: 2 V at 1.90–2.02 Å, 0 to 1 Li at 1.90–2.07 Å

D) P1, 199.6 Å³ per formula unit, energy above the lowest 39.1 kcal/mol
   Li: 3 F at 1.88–2.02 Å, 3 O at 1.98–2.36 Å
   V: 2 to 3 O at 1.62–2.14 Å, 3 to 4 F at 1.89–2.10 Å
   O: 2 V at 1.62–2.14 Å, 0 to 1 Li at 1.98–2.36 Å
   F: 0 to 1 Li at 1.88–2.02 Å, 2 V at 1.89–2.10 Å

E) P1, 192.8 Å³ per formula unit, energy above the lowest 0.0 kcal/mol
   Li: 3 O at 1.93–2.37 Å, 3 F at 1.98–2.05 Å
   V: 2 to 3 O at 1.62–2.04 Å, 3 to 4 F at 1.90–2.12 Å
   O: 2 V at 1.62–2.04 Å, 0 to 1 Li at 1.93–2.37 Å
   F: 2 V at 1.90–2.12 Å, 0 to 1 Li at 1.98–2.05 Å

F) P1, 198.4 Å³ per formula unit, energy above the lowest 16.9 kcal/mol
   Li: 1 F at 1.86 Å, 4 O at 2.01–2.38 Å
   V: 2 to 3 O at 1.61–2.35 Å, 3 to 4 F at 1.89–1.99 Å
   O: 2 V at 1.61–2.35 Å, 0 to 1 Li at 2.01–2.38 Å
   F: 2 V at 1.89–1.99 Å, 0 to 1 Li at 1.86 Å

Average voltages against Li, lowest structures at 0 K

- VO2F: step VO2F to LiVO2F, Li per unit of it 0 to 1, voltage against Li metal 3.72 V, ± 0.12 V
- VO2F: step LiVO2F to Li2VO2F, Li per unit of it 1 to 2, voltage against Li metal 2.80 V, ± 0.13 V
- VO2F2: step LiVO2F2 to Li7V6O12F12, Li per unit of it 1 to 1.17, voltage against Li metal 2.98 V, ± 0.3 V

Average voltages against Li, lowest structures at 0 K (±0.13 V)

{"composition without Li": "VF5", "step": "VF5 to LiVF5", "Li per unit of it": "0 to 1", "voltage against Li metal (V)": "5.45"}
{"composition without Li": "VF5", "step": "LiVF5 to Li2VF5", "Li per unit of it": "1 to 2", "voltage against Li metal (V)": "4.53"}
{"composition without Li": "VF5", "step": "Li2VF5 to Li3VF5", "Li per unit of it": "2 to 3", "voltage against Li metal (V)": "2.08"}
{"composition without Li": "VF6", "step": "LiVF6 to Li2VF6", "Li per unit of it": "1 to 2", "voltage against Li metal (V)": "5.46"}
{"composition without Li": "VF6", "step": "Li2VF6 to Li3VF6", "Li per unit of it": "2 to 3", "voltage against Li metal (V)": "4.29"}
{"composition without Li": "VF7", "step": "Li2VF7 to Li4VF7", "Li per unit of it": "2 to 4", "voltage against Li metal (V)": "4.97"}

Crystal structure (±0.03 eV/atom)

### LiV3F10
Space group P2/c (No. 13), 28 atoms in the conventional cell
Cell: a = 3.887 Å, b = 5.944 Å, c = 14.754 Å, β = 90.10 °
Li ×2 at 0.5000 0.5000 0.0000
V ×4 at 0.4942 0.9502 0.6121
V ×2 at 0.5000 0.4947 0.7500
F ×4 at 0.4522 0.2323 0.6714
F ×4 at 0.4618 0.1863 0.9872
F ×4 at 0.4870 0.6150 0.8765
F ×2 at 0.0000 0.5083 0.7500
F ×4 at 0.0073 0.9406 0.8876
F ×2 at 0.5000 0.8494 0.7500
Volume 170.4 Å³ per formula unit, formation energy -3.100 eV/atom

Li3VO2F2 polymorphs (±7 meV/atom)

1) Cmmm, 68.3 Å³ per formula unit, energy above the lowest 0 meV/atom
   Li: 2 F at 2.09 Å, 4 O at 2.09 Å
   Li: 4 F at 2.03 Å, 2 O at 2.07 Å
   V: 4 O at 1.97 Å, 2 F at 2.05 Å, 2 V at 2.87 Å
   O: 2 V at 1.97 Å, 4 Li at 2.07–2.09 Å
   F: 5 Li at 2.03–2.09 Å, 1 V at 2.05 Å
2) Pc, 68.5 Å³ per formula unit, energy above the lowest 1 meV/atom
   Li: 4 O at 2.03–2.15 Å, 2 F at 2.12 Å
   Li: 2 O at 2.00–2.03 Å, 4 F at 2.01–2.18 Å
   Li: 2 O at 2.00 Å, 4 F at 2.03–2.07 Å
   V: 4 O at 1.92–2.00 Å, 2 F at 2.10 Å, 2 V at 2.78 Å
   O: 2 V at 1.92–1.96 Å, 4 Li at 2.02–2.15 Å
   O: 2 V at 1.94–2.00 Å, 4 Li at 2.00–2.06 Å
   F: 5 Li at 2.01–2.18 Å, 1 V at 2.10 Å
   F: 5 Li at 2.01–2.13 Å, 1 V at 2.11 Å